Bond lengths by coordination number (calculated)

Co–N: neighbours 2; average length, median 1.80 Å; average length, middle 80% 1.65–1.86 Å; crystals 16; example Co7SnN6. Co–N: neighbours 3; average length, median 1.84 Å; average length, middle 80% 1.63–1.99 Å; crystals 24; example Co2Ge5N8. Co–N: neighbours 4; average length, median 1.93 Å; average length, middle 80% 1.84–2.05 Å; crystals 63; example Co8Mn3N8. Co–N: neighbours 5; average length, median 2.02 Å; average length, middle 80% 1.96–2.20 Å; crystals 18; example Co8Mn3N8. Co–N: neighbours 6; average length, median 1.96 Å; average length, middle 80% 1.94–2.13 Å; crystals 80; example CoH18N6Br2ClO3.

Polymorphs of CoN (±1.3 kJ/mol)

a) Imm2, 16.7 Å³ per formula unit, energy above the lowest 25.1 kJ/mol
   Co: 6 N at 1.87–2.38 Å
   N: 6 Co at 1.87–2.38 Å
b) P6_3mc, 19.4 Å³ per formula unit, energy above the lowest 11.4 kJ/mol
   Co: 4 N at 1.84–1.89 Å
   N: 4 Co at 1.84–1.89 Å
c) Amm2, 19.3 Å³ per formula unit, energy above the lowest 81.6 kJ/mol
   Co: 4 N at 1.78–2.12 Å
   N: 4 Co at 1.78–2.12 Å
d) F-43m, 19.3 Å³ per formula unit, energy above the lowest 0.0 kJ/mol
   Co: 4 N at 1.84 Å
   N: 4 Co at 1.84 Å

Polymorphs of Co2FeN2 (±7 meV/atom)

a) Cmc2_1, 56.0 Å³ per formula unit, energy above the lowest 126 meV/atom; a = 9.266 Å, b = 5.056 Å, c = 4.785 Å
   Fe (0.500, 0.385, 0.103): 2 N at 1.77 Å, 2 Fe at 2.66 Å
   Co (0.773, 0.376, 0.329): 3 N at 1.80–1.82 Å, 2 Co at 2.57 Å
   N (0.858, 0.342, 0.666): 1 Fe at 1.77 Å, 3 Co at 1.80–1.82 Å
b) I4/mmm, 45.0 Å³ per formula unit, energy above the lowest 0 meV/atom; a = 2.787 Å, c = 11.583 Å
   Fe (0.500, 0.500, 0.500): 2 N at 1.87 Å
   Co (0.000, 0.000, 0.662): 5 N at 1.97–2.05 Å
   N (0.500, 0.500, 0.662): 1 Fe at 1.87 Å, 5 Co at 1.97–2.05 Å
c) P-3m1, 46.0 Å³ per formula unit, energy above the lowest 21 meV/atom; a = 2.843 Å, c = 6.574 Å
   Fe (0.000, 0.000, 0.000): 6 N at 2.09 Å
   Co (0.667, 0.333, 0.659): 3 N at 1.89 Å
   N (0.667, 0.333, 0.198): 3 Co at 1.89 Å, 3 Fe at 2.09 Å

Polymorphs of LiCoN

A) P-6m2, 35.1 Å³ per formula unit, energy above the lowest 185 meV/atom; a = 3.177 Å, c = 4.020 Å
   Li (0.667, 0.333, 0.500): 2 N at 2.01 Å
   Co (0.000, 0.000, 0.000): 3 N at 1.83 Å
   N (0.667, 0.333, 0.000): 3 Co at 1.83 Å, 2 Li at 2.01 Å

B) Pnma, 29.9 Å³ per formula unit, energy above the lowest 0 meV/atom; a = 9.917 Å, b = 2.835 Å, c = 4.259 Å
   Li (0.550, 0.750, 0.206): 3 N at 2.01 Å
   Co (0.717, 0.750, 0.737): 3 N at 1.83–1.86 Å
   N (0.858, 0.750, 0.448): 3 Co at 1.83–1.86 Å, 3 Li at 2.01 Å

Bond lengths by coordination number

Co(I)–N: neighbours 2; average length, median 1.81 Å; average length, middle 80% 1.81–1.81 Å; crystals 4; example LiSr2CoN2.

Polymorphs of Na2CoP2O7 (±1.9 kcal/mol)

1) P2_1/c, 151.8 Å³ per formula unit, energy above the lowest 1.5 kcal/mol; a = 5.185 Å, b = 13.415 Å, c = 10.027 Å, β = 119.5 °
   Na: 6 to 8 O at 2.23–2.96 Å
   Co: 5 O at 1.97–2.11 Å
   P: 4 O at 1.48–1.64 Å
   O: 1 to 2 P at 1.48–1.64 Å, 0 to 1 Co at 1.97–2.11 Å, 0 to 3 Na at 2.23–2.96 Å

2) P-1, 138.5 Å³ per formula unit, energy above the lowest 1.7 kcal/mol; a = 5.227 Å, b = 6.457 Å, c = 9.270 Å, α = 101.8 °, β = 106.3 °, γ = 104.9 °
   Na: 8 to 9 O at 2.25–3.03 Å
   Co: 6 O at 2.07–2.13 Å
   P: 4 O at 1.50–1.62 Å
   O: 1 to 2 P at 1.50–1.62 Å, 0 to 2 Co at 2.07–2.13 Å, 1 to 4 Na at 2.25–3.03 Å

3) P1, 142.9 Å³ per formula unit, energy above the lowest 0.0 kcal/mol; a = 6.458 Å, b = 9.423 Å, c = 10.862 Å, α = 64.7 °, β = 85.8 °, γ = 73.3 °
   Na: 4 to 8 O at 2.23–3.03 Å
   Co: 6 O at 2.00–2.30 Å
   P: 4 O at 1.50–1.66 Å
   O: 1 to 2 P at 1.50–1.66 Å, 0 to 2 Co at 2.00–2.30 Å, 0 to 3 Na at 2.23–3.03 Å